Relaxed crystal structures (calculated, ±1.5 kcal/mol per atom)

### Ca2CuC2O2
Space group C2/m (No. 12), 14 atoms in the conventional cell
Cell: a = 5.526 Å, b = 5.371 Å, c = 6.324 Å, β = 100.15 °
Ca ×4 at 0.9415 0.5000 0.7546; neighbours 4 O at 2.43–2.49 Å, 4 C at 2.67–2.75 Å
Cu ×2 at 0.5000 0.5000 0.0000; neighbours 4 O at 1.93 Å
C ×4 at 0.0000 0.8829 0.5000; neighbours 1 C at 1.26 Å, 4 Ca at 2.67–2.75 Å
O ×4 at 0.2500 0.7500 0.0000; neighbours 2 Cu at 1.93 Å, 4 Ca at 2.43–2.49 Å
Volume 92.4 Å³ per formula unit, formation energy -198 kcal/mol

### Li7Mn4P8O28
Space group P1 (No. 1), 94 atoms in the conventional cell
Cell: a = 9.676 Å, b = 9.722 Å, c = 11.154 Å, α = 77.67 °, β = 89.12 °, γ = 89.77 °
Li: neighbours 4 to 5 O at 1.80–2.46 Å
Mn: neighbours 5 to 6 O at 1.90–2.57 Å
P: neighbours 4 O at 1.47–1.62 Å
O: neighbours 1 to 2 P at 1.47–1.62 Å, 0 to 2 Li at 1.80–2.46 Å, 0 to 2 Mn at 1.90–2.57 Å
Volume 512.5 Å³ per formula unit, formation energy -2771 kcal/mol

### C4H12N2O9
Space group P2_1/c (No. 14), 108 atoms in the conventional cell
Cell: a = 6.678 Å, b = 11.229 Å, c = 13.653 Å, β = 115.83 °
H ×4 at 0.1391 0.2160 0.7453; neighbours 1 N at 1.03 Å
H ×4 at 0.5965 0.0518 0.6785; neighbours 1 N at 1.03 Å
H ×4 at 0.2427 0.9895 0.1924; neighbours 1 N at 1.03 Å
H ×4 at 0.2724 0.1403 0.6861; neighbours 1 N at 1.02 Å
H ×4 at 0.7081 0.9020 0.1905; neighbours 1 N at 1.03 Å
H ×4 at 0.8028 0.1426 0.7588; neighbours 1 N at 1.03 Å
H ×4 at 0.9609 0.3411 0.8170; neighbours 1 O at 0.97 Å
H ×4 at 0.1690 0.6547 0.3079; neighbours 1 O at 0.98 Å
H ×4 at 0.1910 0.7228 0.4978; neighbours 1 O at 1.02 Å
H ×4 at 0.3055 0.2759 0.0058; neighbours 1 O at 1.01 Å
H ×4 at 0.8570 0.0145 0.7138; neighbours 1 N at 1.02 Å
H ×4 at 0.4132 0.2246 0.7975; neighbours 1 N at 1.03 Å
C ×4 at 0.2804 0.8853 0.5363; neighbours 2 O at 1.22–1.31 Å, 1 C at 1.55 Å
C ×4 at 0.2754 0.1123 0.0337; neighbours 2 O at 1.21–1.31 Å, 1 C at 1.55 Å
C ×4 at 0.2242 0.0149 0.4948; neighbours 2 O at 1.24–1.26 Å, 1 C at 1.55 Å
C ×4 at 0.2493 0.9859 0.9847; neighbours 2 O at 1.25 Å, 1 C at 1.55 Å
N ×4 at 0.2810 0.1682 0.7590; neighbours 4 H at 1.02 Å
N ×4 at 0.7545 0.0551 0.7414; neighbours 4 H at 1.02 Å
O ×4 at 0.9057 0.2904 0.7527; neighbours 2 H at 0.97 Å
O ×4 at 0.3457 0.0935 0.5591; neighbours 1 C at 1.26 Å
O ×4 at 0.2309 0.9051 0.0436; neighbours 1 C at 1.25 Å
O ×4 at 0.0680 0.0312 0.4034; neighbours 1 C at 1.24 Å
O ×4 at 0.2491 0.9754 0.8936; neighbours 1 C at 1.25 Å
O ×4 at 0.1515 0.8067 0.4670; neighbours 1 H at 1.02 Å, 1 C at 1.31 Å
O ×4 at 0.2882 0.1960 0.9696; neighbours 1 H at 1.01 Å, 1 C at 1.31 Å
O ×4 at 0.4319 0.8641 0.6249; neighbours 1 C at 1.22 Å
O ×4 at 0.2822 0.1292 0.1229; neighbours 1 C at 1.21 Å
Volume 230.4 Å³ per formula unit, formation energy -590 kcal/mol

### K2MgH20B12O30
Space group P-1 (No. 2), 65 atoms in the conventional cell
Cell: a = 7.436 Å, b = 7.740 Å, c = 10.752 Å, α = 108.10 °, β = 95.86 °, γ = 91.13 °
K ×2 at 0.7367 0.3673 0.3973; neighbours 8 O at 2.70–3.05 Å
Mg ×1 at 0.0000 0.0000 0.0000; neighbours 6 O at 2.04–2.11 Å
B ×2 at 0.3660 0.1569 0.4469; neighbours 3 O at 1.36 Å
B ×2 at 0.4589 0.7601 0.0433; neighbours 3 O at 1.35–1.37 Å
B ×2 at 0.3356 0.0156 0.2078; neighbours 4 O at 1.43–1.50 Å
B ×2 at 0.1692 0.6998 0.1196; neighbours 4 O at 1.45–1.50 Å
B ×2 at 0.1158 0.5692 0.2977; neighbours 3 O at 1.35–1.38 Å
B ×2 at 0.1353 0.8982 0.3571; neighbours 4 O at 1.45–1.52 Å
H ×2 at 0.4041 0.3082 0.6343; neighbours 1 O at 0.97 Å
H ×2 at 0.3063 0.9654 0.8758; neighbours 1 O at 0.98 Å
H ×2 at 0.1200 0.0486 0.6014; neighbours 1 O at 0.98 Å
H ×2 at 0.2763 0.4673 0.8635; neighbours 1 O at 0.97 Å
H ×2 at 0.0245 0.3530 0.0356; neighbours 1 O at 0.97 Å
H ×2 at 0.1311 0.9678 0.7860; neighbours 1 O at 0.99 Å
H ×2 at 0.1926 0.2840 0.7669; neighbours 1 O at 0.97 Å
H ×2 at 0.2789 0.1893 0.1078; neighbours 1 O at 0.98 Å
H ×2 at 0.1175 0.3060 0.2700; neighbours 1 O at 0.97 Å
H ×2 at 0.3922 0.4286 0.0617; neighbours 1 O at 0.97 Å
O ×2 at 0.2057 0.1144 0.1450; neighbours 1 H at 0.98 Å, 1 B at 1.48 Å, 1 Mg at 2.04 Å
O ×2 at 0.4272 0.1358 0.3283; neighbours 2 B at 1.36–1.43 Å, 1 K at 2.78 Å
O ×2 at 0.2347 0.0431 0.4632; neighbours 2 B at 1.36–1.45 Å
O ×2 at 0.0979 0.4185 0.3383; neighbours 1 H at 0.97 Å, 1 B at 1.38 Å, 2 K at 2.87–2.94 Å
O ×2 at 0.1161 0.5519 0.1669; neighbours 2 B at 1.37–1.45 Å
O ×2 at 0.1340 0.7329 0.3928; neighbours 2 B at 1.35–1.45 Å, 1 K at 2.70 Å
O ×2 at 0.0239 0.7511 0.0391; neighbours 1 H at 0.97 Å, 1 B at 1.45 Å, 1 Mg at 2.10 Å
O ×2 at 0.5550 0.6998 0.4500; neighbours 1 H at 0.97 Å, 1 B at 1.37 Å, 2 K at 2.86–2.98 Å
O ×2 at 0.8192 0.0826 0.1444; neighbours 2 H at 0.98 Å, 1 Mg at 2.11 Å, 1 K at 3.05 Å
O ×2 at 0.4677 0.9368 0.1182; neighbours 2 B at 1.35–1.45 Å
O ×2 at 0.4089 0.2983 0.0381; neighbours 1 H at 0.97 Å, 1 B at 1.37 Å
O ×2 at 0.2291 0.8659 0.2336; neighbours 3 B at 1.50–1.52 Å
O ×2 at 0.7244 0.6138 0.2256; neighbours 2 H at 0.97 Å, 1 K at 3.04 Å
O ×2 at 0.3237 0.6390 0.0447; neighbours 2 B at 1.36–1.47 Å
O ×2 at 0.0497 0.0567 0.6747; neighbours 1 H at 0.98 Å, 1 B at 1.46 Å
Volume 584.2 Å³ per formula unit, formation energy -3027 kcal/mol

### AgH8C3S2ClO4
Space group P2_1/c (No. 14), 152 atoms in the conventional cell
Cell: a = 17.834 Å, b = 11.265 Å, c = 8.482 Å, β = 93.58 °
Ag ×4 at 0.2371 0.8154 0.3040; neighbours 3 S at 2.51–2.55 Å, 1 O at 2.61 Å
Ag ×4 at 0.2571 0.1123 0.9689; neighbours 3 S at 2.49–2.65 Å, 1 O at 2.55 Å
H ×4 at 0.0593 0.6962 0.1656; neighbours 1 C at 1.09 Å
H ×4 at 0.0719 0.8030 0.0149; neighbours 1 C at 1.09 Å
H ×4 at 0.0584 0.6509 0.9624; neighbours 1 C at 1.09 Å
H ×4 at 0.2505 0.5226 0.1439; neighbours 1 C at 1.08 Å
H ×4 at 0.1598 0.4846 0.0582; neighbours 1 C at 1.09 Å
H ×4 at 0.4272 0.9202 0.3373; neighbours 1 C at 1.09 Å
H ×4 at 0.4146 0.8901 0.1311; neighbours 1 C at 1.09 Å
H ×4 at 0.4412 0.0360 0.1956; neighbours 1 C at 1.09 Å
H ×4 at 0.4234 0.2737 0.0599; neighbours 1 C at 1.09 Å
H ×4 at 0.4474 0.1592 0.9272; neighbours 1 C at 1.09 Å
H ×4 at 0.4671 0.3088 0.8806; neighbours 1 C at 1.09 Å
H ×4 at 0.2482 0.3988 0.9078; neighbours 1 C at 1.09 Å
H ×4 at 0.3408 0.4367 0.9835; neighbours 1 C at 1.09 Å
H ×4 at 0.0870 0.3631 0.2092; neighbours 1 C at 1.08 Å
H ×4 at 0.0521 0.4060 0.3933; neighbours 1 C at 1.09 Å
H ×4 at 0.0319 0.4953 0.2231; neighbours 1 C at 1.09 Å
C ×4 at 0.1910 0.5430 0.1408; neighbours 2 H at 1.08 Å, 2 S at 1.80 Å
C ×4 at 0.3069 0.4038 0.8812; neighbours 2 H at 1.09 Å, 2 S at 1.81 Å
C ×4 at 0.0823 0.7118 0.0515; neighbours 3 H at 1.09 Å, 1 S at 1.80 Å
C ×4 at 0.4093 0.9570 0.2224; neighbours 3 H at 1.09 Å, 1 S at 1.80 Å
C ×4 at 0.4283 0.2504 0.9367; neighbours 3 H at 1.09 Å, 1 S at 1.81 Å
C ×4 at 0.0732 0.4375 0.2832; neighbours 3 H at 1.08 Å, 1 S at 1.81 Å
S ×4 at 0.1828 0.6941 0.0698; neighbours 2 C at 1.80 Å, 2 Ag at 2.51–2.55 Å
S ×4 at 0.3369 0.2557 0.8323; neighbours 2 C at 1.81 Å, 1 Ag at 2.49 Å
S ×4 at 0.3106 0.9918 0.2196; neighbours 2 C at 1.80 Å, 2 Ag at 2.51–2.65 Å
S ×4 at 0.1573 0.5219 0.3352; neighbours 2 C at 1.80 Å, 1 Ag at 2.55 Å
Cl ×4 at 0.3827 0.6137 0.2624; neighbours 4 O at 1.43–1.46 Å
Cl ×4 at 0.1101 0.1202 0.2338; neighbours 4 O at 1.43–1.45 Å
O ×4 at 0.1713 0.1897 0.1758; neighbours 1 Cl at 1.45 Å, 1 Ag at 2.55 Å
O ×4 at 0.0407 0.1548 0.1520; neighbours 1 Cl at 1.43 Å
O ×4 at 0.3626 0.6713 0.1140; neighbours 1 Cl at 1.44 Å
O ×4 at 0.3224 0.6307 0.3681; neighbours 1 Cl at 1.46 Å, 1 Ag at 2.61 Å
O ×4 at 0.1066 0.1417 0.4003; neighbours 1 Cl at 1.44 Å
O ×4 at 0.3920 0.4880 0.2361; neighbours 1 Cl at 1.44 Å
O ×4 at 0.4509 0.6630 0.3331; neighbours 1 Cl at 1.43 Å
O ×4 at 0.1242 0.9957 0.2067; neighbours 1 Cl at 1.45 Å
Volume 212.6 Å³ per formula unit, formation energy -70 kcal/mol

### ThOs4As12
Space group Im-3 (No. 204), 34 atoms in the conventional cell
Cell: a = 8.505 Å
Th ×2 at 0.5000 0.5000 0.5000; neighbours 12 As at 3.22 Å, 8 Os at 3.68 Å
As ×24 at 0.3515 0.1523 0.5000; neighbours 2 Os at 2.44 Å, 2 As at 2.53–2.59 Å, 1 Th at 3.22 Å
Os ×8 at 0.2500 0.2500 0.2500; neighbours 6 As at 2.44 Å, 2 Th at 3.68 Å
Volume 307.6 Å³ per formula unit, formation energy -168 kcal/mol
Same arrangement of atoms: LaRu4Sb12, LaFe4Sb12, CeRu4As12, PrRu4P12